## Crystal structure (calculated, machine-learned potential, ±3 kJ/mol per atom)

### Sc2Se3O12
Space group P2_1/c (No. 14), 68 atoms in the conventional cell
Cell: a = 8.831 Å, b = 9.172 Å, c = 15.026 Å, β = 124.80 °
Sc ×4 at 0.6313 0.5318 0.3840
Sc ×4 at 0.1307 0.0338 0.3827
Se ×4 at 0.5430 0.2531 0.0071
Se ×4 at 0.0336 0.8823 0.1433
Se ×4 at 0.2545 0.3760 0.1518
O ×4 at 0.5137 0.3748 0.4239
O ×4 at 0.6216 0.6296 0.0629
O ×4 at 0.7403 0.3314 0.0558
O ×4 at 0.5376 0.1877 0.1062
O ×4 at 0.1084 0.0003 0.2400
O ×4 at 0.1790 0.4212 0.4535
O ×4 at 0.1146 0.0809 0.6848
O ×4 at 0.1560 0.0930 0.5236
O ×4 at 0.2985 0.2971 0.6758
O ×4 at 0.5582 0.5268 0.7786
O ×4 at 0.1653 0.6089 0.5996
O ×4 at 0.0379 0.7806 0.6870
Volume 249.8 Å³ per formula unit, formation energy -2930 kJ/mol